Mixtures of solids and their lowest-energy products at 0 K (calculated, from a machine-learned potential)

2 CuSe + W ⟶ 2 Cu + WSe2   -100 ± 18 kJ/mol
PdS + MgS: no products of lower energy found
B2S3 + OsS2: no products of lower energy found
NbCl5 + FeCl2: no products of lower energy found


Crystal structures of Cu2Se (±7 meV/atom)

A) P4_32_12, 49.5 Å³ per formula unit, energy above the lowest 11 meV/atom; a = 4.238 Å, c = 11.017 Å
   Cu (0.589, 0.080, 0.332): 3 Se at 2.38–2.45 Å
   Se (0.919, 0.081, 0.750): 6 Cu at 2.38–2.45 Å

B) Fm-3m, 48.2 Å³ per formula unit, energy above the lowest 25 meV/atom; a = 5.776 Å
   Cu (0.750, 0.750, 0.750): 4 Se at 2.50 Å
   Se (0.500, 0.500, 0.000): 8 Cu at 2.50 Å

C) P2_1, 49.0 Å³ per formula unit, energy above the lowest 0 meV/atom; a = 4.191 Å, b = 4.320 Å, c = 5.417 Å, β = 92.8 °
   Cu (0.150, 0.157, 0.571): 3 Se at 2.38–2.50 Å
   Cu (0.861, 0.486, 0.922): 4 Se at 2.43–2.92 Å
   Se (0.678, 0.981, 0.756): 7 Cu at 2.38–2.92 Å

D) C2/m, 48.4 Å³ per formula unit, energy above the lowest 16 meV/atom; a = 7.428 Å, b = 4.134 Å, c = 12.851 Å, β = 101.3 °
   Cu (0.885, 0.000, 0.824): 4 Se at 2.39–2.55 Å
   Cu (0.752, 0.500, 0.559): 4 Se at 2.50–2.79 Å
   Cu (0.389, 0.000, 0.333): 4 Se at 2.44–2.62 Å
   Cu (0.339, 0.500, 0.027): 3 Se at 2.47–2.49 Å, 2 Cu at 2.48 Å
   Se (0.587, 0.000, 0.868): 7 Cu at 2.39–2.62 Å
   Se (0.920, 0.000, 0.630): 8 Cu at 2.44–2.79 Å


Crystal structures of Cu9Se5 (±2 kcal/mol)

a) I-4, 230.6 Å³ per formula unit, energy above the lowest 0.0 kcal/mol; a = 9.012 Å, c = 5.678 Å
   Cu: 4 Se at 2.41–2.53 Å
   Se: 7 to 8 Cu at 2.41–2.53 Å

b) C2, 230.6 Å³ per formula unit, energy above the lowest 0.0 kcal/mol; a = 12.734 Å, b = 5.673 Å, c = 9.001 Å, β = 134.8 °
   Cu: 4 Se at 2.41–2.52 Å
   Se: 7 to 8 Cu at 2.41–2.52 Å

c) P-1, 231.9 Å³ per formula unit, energy above the lowest 1.0 kcal/mol; a = 6.979 Å, b = 8.059 Å, c = 9.016 Å, α = 77.1 °, β = 75.1 °, γ = 73.5 °
   Cu: 4 Se at 2.40–2.63 Å
   Se: 7 to 8 Cu at 2.40–2.63 Å


RSeO3F in P2_1/c (No. 14): R = Ho, Er, Tm and Lu (±0.03 eV per atom)

compound  a (Å)  b (Å)  c (Å)  β (°)  volume per formula unit (Å³)  energy of formation (eV per formula unit)
HoSeO3F   6.546  6.856  7.162  99.4   79.3                          -15.88
ErSeO3F   6.525  6.844  7.136  99.3   78.6                          -15.93
TmSeO3F   6.503  6.830  7.103  99.0   77.9                          -15.87
LuSeO3F   6.462  6.791  7.035  98.6   76.3                          -15.81


Median bond lengths in relaxed crystals

| bond | neighbours | average length, median (Å) | average length, middle 80% (Å) | crystals | example |
| --- | --- | --- | --- | --- | --- |
| Fe(III)–Se | 4 | 2.37 | 2.35–2.40 | 7 | BaFe2Se4 |


Fe2MSe4 in Cm (No. 8): M = Ti, V, Cr, Co and Ni (±0.7 kcal/mol per atom)

- Fe2TiSe4: a 13.195 Å, b 3.558 Å, c 6.326 Å, β 117.5 °, volume per formula unit 131.7 Å³, formation energy from the elements -114 kcal/mol
- Fe2VSe4: a 13.056 Å, b 3.452 Å, c 6.178 Å, β 116.2 °, volume per formula unit 124.9 Å³, formation energy from the elements -86 kcal/mol
- Fe2CrSe4: a 13.045 Å, b 3.605 Å, c 6.287 Å, β 117.5 °, volume per formula unit 131.1 Å³, formation energy from the elements -73 kcal/mol
- Fe2CoSe4: a 12.289 Å, b 3.498 Å, c 6.088 Å, β 117.4 °, volume per formula unit 116.2 Å³, formation energy from the elements -53 kcal/mol
- Fe2NiSe4: a 12.290 Å, b 3.549 Å, c 6.190 Å, β 119.1 °, volume per formula unit 117.9 Å³, formation energy from the elements -54 kcal/mol


ZFe2Se3 in Cmcm (No. 63): Z = K, Rb and Cs

{"compound": "KFe2Se3", "a (Å)": "9.336", "b (Å)": "11.483", "c (Å)": "5.561", "energy of formation (kcal/mol)": "-90"}
{"compound": "RbFe2Se3", "a (Å)": "9.496", "b (Å)": "11.631", "c (Å)": "5.608", "energy of formation (kcal/mol)": "-94"}
{"compound": "CsFe2Se3", "a (Å)": "9.798", "b (Å)": "11.804", "c (Å)": "5.653", "energy of formation (kcal/mol)": "-99"}


Reactions of solids, 0 K

FeSe + 2 MnSe ⟶ Mn2FeSe3   3 ± 4 kcal/mol
2 TiO2 + 3 Na2O ⟶ Na6Ti2O7   -96 ± 6 kcal/mol
4 Li2O + GeO2 ⟶ Li8GeO6   -44 ± 6 kcal/mol


Crystal structures of FeSe2 (±1.9 kJ/mol)

A) Pnnm, 48.8 Å³ per formula unit, energy above the lowest 0.0 kJ/mol; a = 4.760 Å, b = 5.741 Å, c = 3.571 Å
   Fe (0.500, 0.500, 0.000): 6 Se at 2.35 Å
   Se (0.713, 0.870, 0.000): 3 Fe at 2.35 Å, 1 Se at 2.52 Å
B) Pa-3, 47.3 Å³ per formula unit, energy above the lowest 2.2 kJ/mol; a = 5.742 Å
   Fe (0.000, 0.000, 0.500): 6 Se at 2.38 Å
   Se (0.623, 0.377, 0.877): 3 Fe at 2.38 Å, 1 Se at 2.44 Å


Relaxed crystal structures (±0.7 kcal/mol per atom)

### Fe4Te3Se
Space group Pmm2 (No. 25), 8 atoms in the conventional cell
Cell: a = 3.656 Å, b = 7.297 Å, c = 6.295 Å
Fe ×1 at 0.5000 0.0000 0.9908; neighbours 2 Se at 2.42 Å, 4 Fe at 2.57 Å, 2 Te at 2.59 Å
Fe ×1 at 0.5000 0.5000 0.9983; neighbours 4 Te at 2.59 Å, 4 Fe at 2.59 Å
Fe ×2 at 0.0000 0.7522 0.9951; neighbours 1 Se at 2.42 Å, 4 Fe at 2.57–2.59 Å, 3 Te at 2.58 Å
Te ×1 at 0.0000 0.5000 0.7069; neighbours 4 Fe at 2.58 Å
Te ×2 at 0.5000 0.7532 0.2870; neighbours 4 Fe at 2.59 Å
Se ×1 at 0.0000 0.0000 0.7399; neighbours 4 Fe at 2.42 Å
Volume 167.9 Å³ per formula unit, formation energy -22 kcal/mol

### Fe4Te3Se
Space group I4mm (No. 107), 16 atoms in the conventional cell
Cell: a = 5.162 Å, c = 12.593 Å
Fe ×8 at 0.2510 0.2510 0.7526; neighbours 1 Se at 2.42 Å, 4 Fe at 2.57–2.59 Å, 3 Te at 2.59 Å
Te ×2 at 0.0000 0.0000 0.8976; neighbours 4 Fe at 2.59 Å
Te ×4 at 0.0000 0.5000 0.1065; neighbours 4 Fe at 2.59 Å
Se ×2 at 0.5000 0.5000 0.8790; neighbours 4 Fe at 2.42 Å
Volume 167.7 Å³ per formula unit, formation energy -22 kcal/mol

### Fe4Te3Se
Space group P4mm (No. 99), 8 atoms in the conventional cell
Cell: a = 3.658 Å, c = 12.539 Å
Fe ×2 at 0.5000 0.0000 0.0110; neighbours 2 Se at 2.41 Å, 4 Fe at 2.59 Å, 2 Te at 2.59 Å
Fe ×2 at 0.5000 0.0000 0.4942; neighbours 4 Fe at 2.59 Å, 4 Te at 2.59 Å
Te ×1 at 0.0000 0.0000 0.6408; neighbours 4 Fe at 2.59 Å
Te ×1 at 0.5000 0.5000 0.3477; neighbours 4 Fe at 2.59 Å
Te ×1 at 0.5000 0.5000 0.8647; neighbours 4 Fe at 2.59 Å
Se ×1 at 0.0000 0.0000 0.1365; neighbours 4 Fe at 2.41 Å
Volume 167.8 Å³ per formula unit, formation energy -23 kcal/mol

### Fe4Te3Se
Space group Amm2 (No. 38), 16 atoms in the conventional cell
Cell: a = 3.654 Å, b = 7.295 Å, c = 12.612 Å
Fe ×2 at 0.0000 0.5000 0.2520; neighbours 2 Se at 2.43 Å, 4 Fe at 2.58 Å, 2 Te at 2.60 Å
Fe ×2 at 0.0000 0.0000 0.2534; neighbours 4 Te at 2.58 Å, 4 Fe at 2.59 Å
Fe ×4 at 0.5000 0.7509 0.7525; neighbours 1 Se at 2.41 Å, 4 Fe at 2.58 Å, 3 Te at 2.59 Å
Te ×2 at 0.5000 0.0000 0.3979; neighbours 4 Fe at 2.58 Å
Te ×4 at 0.0000 0.7529 0.1067; neighbours 4 Fe at 2.58–2.60 Å
Se ×2 at 0.5000 0.5000 0.3785; neighbours 4 Fe at 2.41 Å
Volume 168.1 Å³ per formula unit, formation energy -22 kcal/mol

### FeTi4Se8
Space group C2/m (No. 12), 26 atoms in the conventional cell
Cell: a = 11.921 Å, b = 7.120 Å, c = 8.531 Å, β = 133.89 °
Ti ×4 at 0.0000 0.7362 0.5000; neighbours 6 Se at 2.51–2.59 Å
Ti ×4 at 0.2519 0.0000 0.0098; neighbours 6 Se at 2.55–2.60 Å
Fe ×2 at 0.5000 0.5000 0.0000; neighbours 6 Se at 2.55 Å
Se ×4 at 0.5464 0.0000 0.3309; neighbours 3 Ti at 2.51–2.55 Å
Se ×8 at 0.7058 0.2451 0.1707; neighbours 1 Fe at 2.55 Å, 3 Ti at 2.55–2.60 Å
Se ×4 at 0.5426 0.5000 0.3366; neighbours 1 Fe at 2.55 Å, 3 Ti at 2.58 Å
Volume 260.9 Å³ per formula unit, formation energy -347 kcal/mol

### FeTi2Se4
Space group P-3m1 (No. 164), 28 atoms in the conventional cell
Cell: a = 7.166 Å, c = 11.974 Å
Ti ×6 at 0.9761 0.4881 0.7553; neighbours 6 Se at 2.51–2.67 Å
Ti ×2 at 0.0000 0.0000 0.7552; neighbours 6 Se at 2.55–2.59 Å
Fe ×1 at 0.0000 0.0000 0.0000; neighbours 6 Se at 2.56 Å
Fe ×3 at 0.5000 0.0000 0.5000; neighbours 6 Se at 2.54–2.60 Å
Se ×2 at 0.6667 0.3333 0.3683; neighbours 3 Fe at 2.60 Å, 3 Ti at 2.67 Å
Se ×2 at 0.6667 0.3333 0.8899; neighbours 3 Ti at 2.51 Å
Se ×6 at 0.3373 0.1687 0.1225; neighbours 3 Ti at 2.55–2.59 Å, 1 Fe at 2.56 Å
Se ×6 at 0.3286 0.1643 0.6213; neighbours 2 Fe at 2.54 Å, 3 Ti at 2.58–2.59 Å
Volume 133.1 Å³ per formula unit, formation energy -169 kcal/mol